Median bond lengths in relaxed crystals (calculated, from a machine-learned potential)

bond	neighbours	average length, median (Å)	average length, middle 80% (Å)	crystals	example
Mg–Br	6	2.65	2.65–2.71	10	MgBr2
Ca–Br	6	2.87	2.81–2.93	14	Cs2CaBr4
Sr–Br	6	3.01	2.95–3.02	4	CsSrBr3


bond	neighbours	average length, median (Å)	average length, middle 80% (Å)	crystals	example
Mg–I	6	2.90	2.88–2.96	7	MgLa2I8
Ca–I	6	3.12	3.09–3.15	77	CaLaI5
Sr–I	6	3.25	3.24–3.29	42	Ba2SrI6
Ba–I	6	3.40	3.38–3.42	16	BaSrI4


- Mg(II)–I: neighbours 6, average length, median 2.90 Å, average length, middle 80% 2.89–2.96 Å, crystals 5, example MgLaI5
- Ca(II)–I: neighbours 6, average length, median 3.12 Å, average length, middle 80% 3.09–3.14 Å, crystals 61, example Sr2CaI6
- Sr(II)–I: neighbours 6, average length, median 3.26 Å, average length, middle 80% 3.24–3.29 Å, crystals 40, example BaSrI4
- Ba(II)–I: neighbours 6, average length, median 3.40 Å, average length, middle 80% 3.38–3.42 Å, crystals 16, example BaSr2I6


Be–O: neighbours 3; average length, median 1.55 Å; average length, middle 80% 1.53–1.59 Å; crystals 34; example Na2BeO2. Mg–O: neighbours 3; average length, median 1.96 Å; average length, middle 80% 1.90–2.09 Å; crystals 186; example Ba2MgNbVO6. Ca–O: neighbours 3; average length, median 2.36 Å; average length, middle 80% 2.29–2.50 Å; crystals 4; example Ca6Co3Si6O5.